Median bond lengths in relaxed crystals (computed, from a machine-learned potential)

| bond | neighbours | average length, median (Å) | average length, middle 80% (Å) | crystals | example |
| --- | --- | --- | --- | --- | --- |
| Cr(IV)–F | 6 | 1.82 | 1.81–1.85 | 19 | Rb3CrF7 |
| Mo(IV)–F | 6 | 1.96 | 1.96–1.96 | 5 | MgMoF6 |
| W(IV)–F | 6 | 1.97 | 1.97–1.97 | 5 | AlW3F15 |

---

| bond | neighbours | average length, median (Å) | average length, middle 80% (Å) | crystals | example |
| --- | --- | --- | --- | --- | --- |
| Cr–Cl | 6 | 2.46 | 2.34–2.56 | 23 | Cs2CrCl4 |
| Mo–Cl | 6 | 2.39 | 2.28–2.45 | 36 | MoTe3Cl16 |
| W–Cl | 6 | 2.33 | 2.28–2.38 | 23 | WCl6 |

---

bond,neighbours,"average length, median (Å)","average length, middle 80% (Å)",crystals,example
Cr–O,6,1.98,1.90–2.02,2126,Cr3Ta8O24
Mo–O,6,1.99,1.91–2.10,482,LiMoP4O13
W–O,6,1.93,1.91–2.03,1176,Zn2MoWO6